# Relaxed crystal structures (computed, ±0.03 eV per atom)

K3Al2Si4O13
Space group P2_1/c (No. 14), 88 atoms in the conventional cell
Cell: a = 8.373 Å, b = 9.800 Å, c = 15.187 Å, β = 90.30 °
K ×4 at 0.7480 0.4464 0.0566; neighbours 9 O at 2.66–3.38 Å
K ×4 at 0.7455 0.4675 0.3268; neighbours 9 O at 2.66–3.43 Å
K ×4 at 0.7512 0.4525 0.6177; neighbours 9 O at 2.73–3.49 Å
Al ×4 at 0.5645 0.3789 0.8540; neighbours 4 O at 1.72–1.75 Å
Al ×4 at 0.0532 0.3152 0.1897; neighbours 4 O at 1.73–1.75 Å
Si ×4 at 0.0616 0.3038 0.4982; neighbours 4 O at 1.61–1.64 Å
Si ×4 at 0.4364 0.3006 0.5036; neighbours 4 O at 1.61–1.64 Å
Si ×4 at 0.4461 0.3089 0.1933; neighbours 4 O at 1.60–1.65 Å
Si ×4 at 0.9409 0.3731 0.8483; neighbours 4 O at 1.60–1.65 Å
O ×4 at 0.2492 0.3409 0.5105; neighbours 2 Si at 1.62 Å, 2 K at 2.81–3.10 Å
O ×4 at 0.5447 0.2582 0.7725; neighbours 1 Si at 1.60 Å, 1 Al at 1.72 Å, 2 K at 2.90–3.49 Å
O ×4 at 0.0557 0.7587 0.7266; neighbours 1 Si at 1.60 Å, 1 Al at 1.73 Å, 2 K at 2.89–3.43 Å
O ×4 at 0.5365 0.4203 0.4557; neighbours 1 Si at 1.62 Å, 3 K at 2.67–3.06 Å
O ×4 at 0.5073 0.4644 0.1833; neighbours 1 Si at 1.61 Å, 1 Al at 1.74 Å, 2 K at 2.80–2.95 Å
O ×4 at 0.9876 0.4844 0.1875; neighbours 1 Si at 1.61 Å, 1 Al at 1.75 Å, 2 K at 2.84–2.94 Å
O ×4 at 0.0308 0.9274 0.0509; neighbours 1 Si at 1.62 Å, 3 K at 2.66–3.16 Å
O ×4 at 0.2568 0.2959 0.2057; neighbours 1 Si at 1.60 Å, 1 Al at 1.73 Å, 1 K at 3.26 Å
O ×4 at 0.0534 0.3296 0.9329; neighbours 2 Si at 1.64 Å, 2 K at 2.76–3.38 Å
O ×4 at 0.4583 0.3395 0.9494; neighbours 1 Si at 1.61 Å, 1 Al at 1.75 Å, 2 K at 2.72–3.10 Å
O ×4 at 0.2369 0.8927 0.6147; neighbours 1 Si at 1.61 Å, 1 Al at 1.73 Å, 1 K at 2.66 Å
O ×4 at 0.9871 0.2614 0.5917; neighbours 1 Si at 1.61 Å, 1 Al at 1.75 Å, 2 K at 2.75–2.90 Å
O ×4 at 0.5016 0.2752 0.6042; neighbours 2 Si at 1.64–1.65 Å, 3 K at 2.73–3.43 Å
Volume 311.5 Å³ per formula unit, formation energy -65.83 eV per formula unit

CeSbO3
Space group P1 (No. 1), 20 atoms in the conventional cell
Cell: a = 8.165 Å, b = 8.169 Å, c = 8.264 Å, α = 118.90 °, β = 119.53 °, γ = 90.66 °
Ce ×1 at 0.1196 0.3894 0.7374; neighbours 6 O at 2.09–2.39 Å
Ce ×1 at 0.6070 0.3643 0.7277; neighbours 6 O at 2.07–2.36 Å
Ce ×1 at 0.6141 0.8707 0.2283; neighbours 6 O at 2.07–2.36 Å
Ce ×1 at 0.5976 0.3688 0.2384; neighbours 6 O at 2.09–2.39 Å
Sb ×1 at 0.0946 0.9755 0.7455; neighbours 2 O at 1.99 Å
Sb ×1 at 0.0408 0.7344 0.1926; neighbours 2 O at 1.99–2.01 Å
Sb ×1 at 0.7091 0.9026 0.6938; neighbours 2 O at 1.99–2.01 Å
Sb ×1 at 0.0191 0.4011 0.2451; neighbours 2 O at 1.99 Å
O ×1 at 0.9551 0.0423 0.5197; neighbours 1 Sb at 1.99 Å, 2 Ce at 2.36–2.38 Å
O ×1 at 0.9509 0.4407 0.4592; neighbours 1 Sb at 1.99 Å, 2 Ce at 2.28–2.39 Å
O ×1 at 0.5610 0.0731 0.1426; neighbours 2 Ce at 2.07–2.11 Å
O ×1 at 0.9556 0.4740 0.9088; neighbours 1 Sb at 2.01 Å, 2 Ce at 2.29–2.36 Å
O ×1 at 0.7504 0.6894 0.0500; neighbours 1 Sb at 1.99 Å, 2 Ce at 2.27–2.35 Å
O ×1 at 0.7266 0.3158 0.0201; neighbours 1 Sb at 1.99 Å, 2 Ce at 2.36–2.38 Å
O ×1 at 0.5926 0.4459 0.5163; neighbours 2 Ce at 2.09–2.11 Å
O ×1 at 0.6117 0.0503 0.5509; neighbours 1 Sb at 1.99 Å, 2 Ce at 2.27–2.35 Å
O ×1 at 0.6857 0.7040 0.4100; neighbours 1 Sb at 2.01 Å, 2 Ce at 2.28–2.36 Å
O ×1 at 0.3178 0.3287 0.6392; neighbours 2 Ce at 2.07–2.11 Å
O ×1 at 0.3221 0.6713 0.0157; neighbours 2 Ce at 2.09–2.11 Å
O ×1 at 0.2685 0.2578 0.9589; neighbours 1 Sb at 1.99 Å, 2 Ce at 2.28–2.39 Å
Volume 99.2 Å³ per formula unit, formation energy -12.39 eV per formula unit

TbCeO4
Space group P4/mmm (No. 123), 6 atoms in the conventional cell
Cell: a = 3.750 Å, c = 5.305 Å
Tb ×1 at 0.5000 0.5000 0.0000; neighbours 8 O at 2.28 Å
Ce ×1 at 0.0000 0.0000 0.5000; neighbours 8 O at 2.32 Å
O ×4 at 0.0000 0.5000 0.7563; neighbours 2 Tb at 2.28 Å, 2 Ce at 2.32 Å
Volume 74.6 Å³ per formula unit, formation energy -21.41 eV per formula unit